# Crystal structure (computed, machine-learned potential, ±0.7 kcal/mol per atom)

### Gd2HfS5
Space group Pnma (No. 62), 32 atoms in the conventional cell
Cell: a = 11.401 Å, b = 7.780 Å, c = 7.217 Å
Gd ×8 at 0.6770 0.4983 0.5310
Hf ×4 at 0.5068 0.7500 0.0747
S ×8 at 0.4109 0.9629 0.8344
S ×4 at 0.6835 0.7500 0.8381
S ×4 at 0.5038 0.7500 0.4472
S ×4 at 0.2915 0.7500 0.1833
Volume 160.1 Å³ per formula unit, formation energy -405 kcal/mol